## U2Zn17 polymorphs (computed, ±3 kcal/mol)

A) P1, 317.3 Å³ per formula unit, energy above the lowest 55.3 kcal/mol; a = 5.824 Å, b = 6.980 Å, c = 8.601 Å, α = 93.1 °, β = 90.0 °, γ = 114.6 °
   U: 17 Zn at 2.99–3.71 Å, 2 U at 3.75 Å
   Zn: 5 to 11 Zn at 2.44–3.02 Å, 0 to 3 U at 2.99–3.71 Å

B) P6_3/mmc, 302.2 Å³ per formula unit, energy above the lowest 0.0 kcal/mol; a = 8.934 Å, c = 26.234 Å
   U: 18 to 20 Zn at 3.08–3.46 Å, 0 to 2 U at 4.30–4.33 Å
   Zn: 9 to 13 Zn at 2.54–2.96 Å, 1 to 3 U at 3.08–3.46 Å

C) R-3m, 302.2 Å³ per formula unit, energy above the lowest 0.0 kcal/mol; a = 8.933 Å, c = 13.118 Å
   U: 19 Zn at 3.10–3.43 Å, 1 U at 4.30 Å
   Zn: 9 to 13 Zn at 2.54–2.95 Å, 1 to 3 U at 3.10–3.43 Å


## U3Ge polymorphs (±0.6 kcal/mol)

1) I4/mmm, 80.0 Å³ per formula unit, relative energy 2.3 kcal/mol; a = 4.316 Å, c = 8.591 Å
   U (0.500, 0.000, 0.750): 14 U at 3.04–4.32 Å, 4 Ge at 3.04 Å
   U (0.500, 0.500, 0.000): 12 U at 3.04–4.32 Å, 4 Ge at 3.05 Å
   Ge (0.500, 0.500, 0.500): 12 U at 3.04 Å
2) Pm-3m, 80.5 Å³ per formula unit, relative energy 0.0 kcal/mol; a = 4.318 Å
   U (0.500, 0.000, 0.000): 14 U at 3.05–4.32 Å, 4 Ge at 3.05 Å
   Ge (0.500, 0.500, 0.500): 12 U at 3.05 Å


## U3O8 polymorphs (±7 meV/atom)

A) P-62m, 163.6 Å³ per formula unit, relative energy 12 meV/atom; a = 6.768 Å, c = 4.124 Å
   U: 7 O at 2.06–2.65 Å
   O: 2 to 3 U at 2.06–2.65 Å
B) Cmcm, 167.3 Å³ per formula unit, relative energy 0 meV/atom; a = 7.060 Å, b = 11.411 Å, c = 8.306 Å
   U: 6 to 7 O at 1.90–2.39 Å
   O: 2 to 3 U at 1.90–2.39 Å
C) P-31m, 146.9 Å³ per formula unit, relative energy 250 meV/atom; a = 6.418 Å, c = 4.116 Å
   U: 6 to 8 O at 2.06–2.28 Å
   O: 2 to 3 U at 2.06–2.28 Å
D) Amm2, 165.7 Å³ per formula unit, relative energy 3 meV/atom; a = 8.281 Å, b = 6.973 Å, c = 11.479 Å
   U: 6 to 7 O at 1.95–2.36 Å
   O: 2 to 3 U at 1.95–2.36 Å
E) Cmmm, 165.5 Å³ per formula unit, relative energy 5 meV/atom; a = 7.038 Å, b = 11.398 Å, c = 4.127 Å
   U: 6 to 7 O at 2.06–2.35 Å
   O: 2 to 3 U at 2.06–2.35 Å


## U3S5 polymorphs (±5 kJ/mol)

1) Pnma, 172.5 Å³ per formula unit, relative energy 0.0 kJ/mol; a = 11.703 Å, b = 7.993 Å, c = 7.375 Å
   U (0.507, 0.250, 0.425): 8 S at 2.66–3.62 Å
   U (0.678, 0.499, 0.976): 8 S at 2.82–3.01 Å
   S (0.687, 0.250, 0.671): 5 U at 2.77–3.01 Å
   S (0.500, 0.250, 0.039): 5 U at 2.84–2.92 Å
   S (0.282, 0.250, 0.302): 6 U at 2.79–3.62 Å
   S (0.402, 0.044, 0.667): 4 U at 2.66–2.84 Å

2) I4cm, 173.9 Å³ per formula unit, relative energy 50.8 kJ/mol; a = 10.416 Å, c = 6.411 Å
   U (0.153, 0.653, 0.920): 8 S at 2.72–2.98 Å
   U (0.500, 0.500, 0.299): 8 S at 2.79–2.82 Å
   S (0.082, 0.205, 0.045): 5 U at 2.79–2.98 Å
   S (0.000, 0.500, 0.682): 4 U at 2.72–2.81 Å